# Relaxed crystal structures (calculated, from a machine-learned potential, ±0.05 eV per atom)

Cs2TlInH6
Space group Fm-3m (No. 225), 40 atoms in the conventional cell
Cell: a = 8.922 Å
Cs ×8; neighbours 12 H at 3.17 Å
Tl ×4; neighbours 6 H at 2.51 Å
In ×4; neighbours 6 H at 1.95 Å
H ×24; neighbours 1 In at 1.95 Å, 1 Tl at 2.51 Å, 4 Cs at 3.17 Å
Volume 177.5 Å³ per formula unit, formation energy -0.13 eV per formula unit
Same arrangement of atoms: Cs2RbAuBr6, Ba2TmMoO6, K2CuCrF6, Cs2RbErCl6

---

Sr2YCrO6
Space group Fm-3m (No. 225), 40 atoms in the conventional cell
Cell: a = 8.053 Å
Sr ×8; neighbours 12 O at 2.85 Å
Y ×4; neighbours 6 O at 2.17 Å
Cr ×4; neighbours 6 O at 1.85 Å
O ×24; neighbours 1 Cr at 1.85 Å, 1 Y at 2.17 Å, 4 Sr at 2.85 Å
Volume 130.6 Å³ per formula unit, formation energy -28.94 eV per formula unit
Same arrangement of atoms: Rb2KInBr6, Ba2ZnReO6, Sr2TbWO6, Rb2AlAuCl6

---

TlSb3S5
Space group P2_1/c (No. 14), 36 atoms in the conventional cell
Cell: a = 7.181 Å, b = 15.336 Å, c = 8.902 Å, β = 113.33 °
Tl ×4; neighbours 8 S at 3.00–3.48 Å
Sb ×4; neighbours 3 S at 2.45–2.58 Å
Sb ×4; neighbours 4 S at 2.43–2.83 Å
Sb ×4; neighbours 3 S at 2.44–2.56 Å
S ×4; neighbours 2 Sb at 2.49–2.56 Å, 2 Tl at 3.00–3.04 Å
S ×4; neighbours 2 Sb at 2.46–2.52 Å, 2 Tl at 3.21–3.48 Å
S ×4; neighbours 2 Sb at 2.45–2.63 Å, 1 Tl at 3.33 Å
S ×4; neighbours 2 Sb at 2.43–2.83 Å, 1 Tl at 3.46 Å
S ×4; neighbours 2 Sb at 2.44–2.58 Å, 2 Tl at 3.16–3.48 Å
Volume 225.1 Å³ per formula unit, formation energy -2.98 eV per formula unit

---

PrCuAl3
Space group I4mm (No. 107), 10 atoms in the conventional cell
Cell: a = 4.210 Å, c = 10.633 Å
Pr ×2; neighbours 12 Al at 3.14–3.39 Å, 5 Cu at 3.29–3.92 Å, 4 Pr at 4.21 Å
Al ×2; neighbours 1 Cu at 2.38 Å, 4 Al at 2.69 Å, 4 Pr at 3.14 Å
Al ×4; neighbours 2 Cu at 2.45 Å, 6 Al at 2.69–2.98 Å, 4 Pr at 3.39 Å
Cu ×2; neighbours 5 Al at 2.38–2.45 Å, 5 Pr at 3.29–3.92 Å
Volume 94.2 Å³ per formula unit, formation energy -2.57 eV per formula unit
Same arrangement of atoms: SmNiGa3, CeCuGa3, CeCuAl3, SmAuGa3